## Relaxed crystal structures (computed, ±5 kJ/mol per atom)

ZrIr2
Space group Fd-3m (No. 227), 24 atoms in the conventional cell
Cell: a = 7.350 Å
Zr ×8; neighbours 12 Ir at 3.05 Å, 4 Zr at 3.18 Å
Ir ×16; neighbours 6 Ir at 2.60 Å, 6 Zr at 3.05 Å
Volume 49.6 Å³ per formula unit, formation energy -199 kJ/mol

Li4Co2MnO7
Space group Cm (No. 8), 56 atoms in the conventional cell
Cell: a = 12.296 Å, b = 2.815 Å, c = 13.942 Å, β = 110.53 °
Li ×2; neighbours 6 O at 1.98–2.34 Å
Li ×2; neighbours 6 O at 1.94–2.19 Å
Li ×2; neighbours 6 O at 2.01–2.16 Å
Li ×2; neighbours 6 O at 2.01–2.22 Å
Li ×2; neighbours 6 O at 2.03–2.17 Å
Li ×2; neighbours 6 O at 2.03–2.16 Å
Li ×2; neighbours 6 O at 1.92–2.22 Å
Li ×2; neighbours 6 O at 1.98–2.13 Å
Mn ×2; neighbours 6 O at 1.89–1.94 Å, 2 Mn at 2.81 Å
Mn ×2; neighbours 6 O at 1.76–2.05 Å, 2 Mn at 2.81 Å
Co ×2; neighbours 6 O at 1.90–1.93 Å
Co ×2; neighbours 6 O at 1.89–1.94 Å
Co ×2; neighbours 6 O at 1.83–1.96 Å
Co ×2; neighbours 6 O at 1.90–1.93 Å
O ×2; neighbours 3 Mn at 1.92–2.05 Å, 3 Li at 2.02–2.34 Å
O ×2; neighbours 1 Co at 1.83 Å, 5 Li at 1.94–2.01 Å
O ×2; neighbours 3 Co at 1.91–1.93 Å, 3 Li at 2.01–2.11 Å
O ×2; neighbours 2 Mn at 1.87 Å, 4 Li at 2.07–2.22 Å
O ×2; neighbours 3 Co at 1.90–1.94 Å, 3 Li at 2.03–2.08 Å
O ×2; neighbours 3 Co at 1.89–1.93 Å, 3 Li at 2.04–2.11 Å
O ×2; neighbours 1 Mn at 1.89 Å, 2 Co at 1.93 Å, 3 Li at 2.03–2.22 Å
O ×2; neighbours 2 Co at 1.90 Å, 4 Li at 1.98–2.04 Å
O ×2; neighbours 3 Co at 1.90–1.92 Å, 3 Li at 2.03–2.19 Å
O ×2; neighbours 2 Mn at 1.94 Å, 1 Co at 1.94 Å, 3 Li at 2.07–2.16 Å
O ×2; neighbours 3 Co at 1.90–1.96 Å, 3 Li at 2.07–2.09 Å
O ×2; neighbours 3 Co at 1.90–1.92 Å, 3 Li at 2.05–2.17 Å
O ×2; neighbours 3 Mn at 1.92–1.99 Å, 3 Li at 2.09–2.16 Å
O ×2; neighbours 1 Mn at 1.76 Å, 5 Li at 1.92–2.13 Å
Volume 113.0 Å³ per formula unit, formation energy -2552 kJ/mol

K2MgH8S2O12
Space group C2 (No. 5), 100 atoms in the conventional cell
Cell: a = 11.782 Å, b = 9.422 Å, c = 9.789 Å, β = 95.28 °
K ×4; neighbours 9 O at 2.65–3.28 Å
K ×4; neighbours 10 O at 2.73–3.23 Å
Mg ×2; neighbours 6 O at 2.01–2.09 Å
Mg ×2; neighbours 6 O at 2.06 Å
H ×4; neighbours 1 O at 0.98 Å
H ×4; neighbours 1 O at 0.98 Å
H ×4; neighbours 1 O at 0.97 Å
H ×4; neighbours 1 O at 0.98 Å
H ×4; neighbours 1 O at 0.98 Å
H ×4; neighbours 1 O at 0.98 Å
H ×4; neighbours 1 O at 0.98 Å
H ×4; neighbours 1 O at 0.98 Å
S ×4; neighbours 4 O at 1.47 Å
S ×4; neighbours 4 O at 1.46–1.49 Å
O ×4; neighbours 1 S at 1.47 Å, 1 Mg at 2.01 Å, 2 K at 3.08–3.18 Å
O ×4; neighbours 2 H at 0.97 Å, 1 Mg at 2.09 Å, 2 K at 3.23–3.28 Å
O ×4; neighbours 2 H at 0.98 Å, 1 Mg at 2.07 Å, 1 K at 2.88 Å
O ×4; neighbours 2 H at 0.98 Å, 1 Mg at 2.06 Å, 1 K at 2.80 Å
O ×4; neighbours 1 S at 1.48 Å, 1 Mg at 2.07 Å, 2 K at 2.84–2.94 Å
O ×2; neighbours 2 H at 0.98 Å, 1 Mg at 2.09 Å, 2 K at 2.95 Å
O ×2; neighbours 2 H at 0.98 Å, 1 Mg at 2.06 Å, 2 K at 3.07 Å
O ×4; neighbours 1 S at 1.49 Å, 1 K at 2.87 Å
O ×4; neighbours 1 S at 1.48 Å, 1 K at 2.80 Å
O ×4; neighbours 1 S at 1.46 Å, 2 K at 2.66–2.73 Å
O ×4; neighbours 1 S at 1.48 Å, 1 K at 2.82 Å
O ×4; neighbours 1 S at 1.47 Å, 2 K at 2.74–2.96 Å
O ×4; neighbours 1 S at 1.47 Å, 2 K at 2.65–2.87 Å
Volume 270.5 Å³ per formula unit, formation energy -4097 kJ/mol

## Relaxed crystal structures (±0.05 eV/atom)

### Fe4O3F5
Space group Amm2 (No. 38), 24 atoms in the conventional cell
Cell: a = 6.067 Å, b = 6.846 Å, c = 6.373 Å
Fe ×2; neighbours 2 O at 1.87–1.92 Å, 4 F at 2.01 Å
Fe ×2; neighbours 1 O at 1.90 Å, 5 F at 2.00–2.09 Å
Fe ×4; neighbours 3 O at 1.90–1.96 Å, 3 F at 2.05–2.15 Å
O ×2; neighbours 3 Fe at 1.91 Å
O ×2; neighbours 3 Fe at 1.90 Å
O ×2; neighbours 3 Fe at 1.87–1.96 Å
F ×8; neighbours 3 Fe at 2.01–2.09 Å
F ×2; neighbours 3 Fe at 2.00–2.15 Å
Volume 132.3 Å³ per formula unit, formation energy -2.153 eV/atom

---

### Zr2Cr3Si
Space group P6_3/mmc (No. 194), 12 atoms in the conventional cell
Cell: a = 5.030 Å, c = 8.331 Å
Zr ×4; neighbours 3 Si at 2.95 Å, 9 Cr at 2.96 Å, 4 Zr at 3.09–3.12 Å
Cr ×6; neighbours 4 Cr at 2.43–2.60 Å, 2 Si at 2.57 Å, 6 Zr at 2.96 Å
Si ×2; neighbours 6 Cr at 2.57 Å, 6 Zr at 2.95 Å
Volume 91.3 Å³ per formula unit, formation energy -0.325 eV/atom

---

### Er3Co6Sn5
Space group Immm (No. 71), 28 atoms in the conventional cell
Cell: a = 4.270 Å, b = 9.537 Å, c = 12.243 Å
Er ×2; neighbours 8 Co at 2.93–3.58 Å, 8 Sn at 3.39 Å, 4 Er at 3.87–4.27 Å
Er ×4; neighbours 8 Co at 2.94–3.64 Å, 8 Sn at 3.10–3.27 Å, 4 Er at 3.87–4.50 Å
Co ×4; neighbours 4 Co at 2.53 Å, 4 Sn at 2.57–2.85 Å, 4 Er at 2.94–3.58 Å
Co ×8; neighbours 3 Co at 2.53–2.66 Å, 4 Sn at 2.54–2.70 Å, 4 Er at 2.93–3.64 Å
Sn ×8; neighbours 4 Co at 2.55–2.70 Å, 3 Sn at 2.99–3.30 Å, 5 Er at 3.11–3.39 Å
Sn ×2; neighbours 8 Co at 2.54–2.85 Å, 4 Er at 3.10 Å
Volume 249.3 Å³ per formula unit, formation energy -0.439 eV/atom

---

### Na10Zn6Zr2Si3S9O48
Space group P1 (No. 1), 234 atoms in the conventional cell
Cell: a = 8.923 Å, b = 15.210 Å, c = 21.840 Å, α = 90.02 °, β = 90.27 °, γ = 90.47 °
Na: neighbours 5 to 9 O at 2.23–3.04 Å
Zr: neighbours 6 to 7 O at 1.91–2.30 Å
Zn: neighbours 4 to 6 O at 1.85–2.32 Å
Si: neighbours 4 O at 1.59–1.68 Å
S: neighbours 4 O at 1.44–1.53 Å
O: neighbours 0 to 1 Si at 1.59–1.68 Å, 0 to 1 Zn at 1.85–2.32 Å, 0 to 3 Na at 2.23–3.04 Å, 0 to 1 S at 1.44–1.53 Å, 0 to 1 Zr at 1.91–2.30 Å
Volume 988.0 Å³ per formula unit, formation energy -2.139 eV/atom

---

### Li3CrO4
Space group P1 (No. 1), 16 atoms in the conventional cell
Cell: a = 5.031 Å, b = 5.336 Å, c = 7.701 Å, α = 82.58 °, β = 71.94 °, γ = 63.98 °
Li ×1; neighbours 4 O at 1.93–2.05 Å
Li ×1; neighbours 4 O at 1.93–2.08 Å
Li ×1; neighbours 4 O at 1.97–2.04 Å
Li ×1; neighbours 5 O at 1.88–2.42 Å
Li ×1; neighbours 5 O at 1.95–2.48 Å
Li ×1; neighbours 4 O at 1.90–2.01 Å
Cr ×1; neighbours 4 O at 1.65–1.76 Å
Cr ×1; neighbours 4 O at 1.67–1.73 Å
O ×1; neighbours 1 Cr at 1.67 Å, 2 Li at 1.90–2.00 Å
O ×1; neighbours 1 Cr at 1.65 Å, 2 Li at 1.96 Å
O ×1; neighbours 1 Cr at 1.76 Å, 4 Li at 1.93–2.07 Å
O ×1; neighbours 1 Cr at 1.75 Å, 4 Li at 1.94–2.00 Å
O ×1; neighbours 1 Cr at 1.73 Å, 4 Li at 1.97–2.08 Å
O ×1; neighbours 1 Cr at 1.70 Å, 3 Li at 1.88–1.99 Å
O ×1; neighbours 1 Cr at 1.70 Å, 4 Li at 1.99–2.42 Å
O ×1; neighbours 1 Cr at 1.67 Å, 3 Li at 1.91–2.48 Å
Volume 88.3 Å³ per formula unit, formation energy -2.107 eV/atom

---

### SmZrNO2
Space group Pnma (No. 62), 20 atoms in the conventional cell
Cell: a = 5.722 Å, b = 8.276 Å, c = 5.613 Å
Sm ×4; neighbours 2 N at 2.29–2.42 Å, 6 O at 2.37–3.02 Å
Zr ×4; neighbours 4 O at 2.12 Å, 2 N at 2.14 Å
N ×4; neighbours 2 Zr at 2.14 Å, 2 Sm at 2.29–2.42 Å
O ×8; neighbours 2 Zr at 2.12 Å, 3 Sm at 2.37–3.02 Å
Volume 66.5 Å³ per formula unit, formation energy -2.997 eV/atom